Crystal structures (calculated, ±0.7 kcal/mol per atom)

### Mo2Cl4O
Space group C2 (No. 5), 14 atoms in the conventional cell
Cell: a = 10.414 Å, b = 5.885 Å, c = 6.526 Å, β = 122.98 °
Mo ×4; neighbours 1 O at 1.85 Å, 4 Cl at 2.42–2.45 Å
Cl ×4; neighbours 2 Mo at 2.42–2.45 Å
Cl ×4; neighbours 2 Mo at 2.43–2.45 Å
O ×2; neighbours 2 Mo at 1.85 Å
Volume 167.7 Å³ per formula unit, formation energy -128 kcal/mol

### Mo2Cl8O
Space group P2/c (No. 13), 44 atoms in the conventional cell
Cell: a = 9.912 Å, b = 6.200 Å, c = 17.759 Å, β = 100.64 °
Mo ×4; neighbours 1 O at 2.20 Å, 5 Cl at 2.22–2.55 Å
Mo ×4; neighbours 1 O at 1.70 Å, 5 Cl at 2.27–2.63 Å
Cl ×4; neighbours 1 Mo at 2.24 Å
Cl ×4; neighbours 1 Mo at 2.27 Å
Cl ×4; neighbours 1 Mo at 2.25 Å
Cl ×2; neighbours 2 Mo at 2.55 Å
Cl ×2; neighbours 2 Mo at 2.49 Å
Cl ×4; neighbours 1 Mo at 2.23 Å
Cl ×4; neighbours 1 Mo at 2.27 Å
Cl ×4; neighbours 1 Mo at 2.22 Å
Cl ×4; neighbours 2 Mo at 2.45–2.63 Å
O ×4; neighbours 2 Mo at 1.70–2.20 Å
Volume 268.2 Å³ per formula unit, formation energy -264 kcal/mol

### MoCl5O
Space group P2_1/c (No. 14), 56 atoms in the conventional cell
Cell: a = 6.783 Å, b = 9.003 Å, c = 22.132 Å, β = 94.08 °
Mo ×4; neighbours 1 O at 1.65 Å, 5 Cl at 2.25–2.95 Å
Mo ×4; neighbours 1 O at 1.65 Å, 5 Cl at 2.25–2.96 Å
Cl ×4; neighbours 2 Mo at 2.41–2.96 Å
Cl ×4; neighbours 1 Mo at 2.25 Å
Cl ×4; neighbours 1 Mo at 2.25 Å
Cl ×4; neighbours 1 Mo at 2.29 Å
Cl ×4; neighbours 2 Mo at 2.30–2.95 Å
Cl ×4; neighbours 1 Mo at 2.29 Å
Cl ×4; neighbours 1 Cl at 2.01 Å, 1 Mo at 2.60 Å
Cl ×4; neighbours 1 Mo at 2.25 Å
Cl ×4; neighbours 1 Cl at 2.01 Å
Cl ×4
O ×4; neighbours 1 Mo at 1.65 Å
O ×4; neighbours 1 Mo at 1.65 Å
Volume 168.5 Å³ per formula unit, formation energy -139 kcal/mol

### MoPCl6O2
Space group P2_1/c (No. 14), 40 atoms in the conventional cell
Cell: a = 6.143 Å, b = 13.285 Å, c = 11.869 Å, β = 99.62 °
Mo ×4; neighbours 2 O at 1.65–2.26 Å, 4 Cl at 2.30–2.48 Å
P ×4; neighbours 1 O at 1.46 Å, 3 Cl at 1.96–1.98 Å
Cl ×4; neighbours 1 P at 1.96 Å
Cl ×4; neighbours 1 P at 1.98 Å
Cl ×4; neighbours 2 Mo at 2.47 Å
Cl ×4; neighbours 1 Mo at 2.30 Å
Cl ×4; neighbours 1 Mo at 2.32 Å
Cl ×4; neighbours 1 P at 1.96 Å
O ×4; neighbours 1 P at 1.46 Å, 1 Mo at 2.26 Å
O ×4; neighbours 1 Mo at 1.65 Å
Volume 238.7 Å³ per formula unit, formation energy -298 kcal/mol

### Pb3MoCl2O5
Space group Cmcm (No. 63), 44 atoms in the conventional cell
Cell: a = 5.553 Å, b = 12.978 Å, c = 10.945 Å
Mo ×4; neighbours 5 O at 1.69–1.91 Å, 1 Cl at 3.15 Å
Pb ×8; neighbours 4 O at 2.40–2.42 Å, 4 Cl at 3.29–3.49 Å
Pb ×4; neighbours 5 O at 2.57–2.68 Å, 4 Cl at 2.96–3.04 Å
Cl ×4; neighbours 6 Pb at 2.96–3.49 Å, 1 Mo at 3.15 Å
Cl ×4; neighbours 6 Pb at 3.04–3.41 Å
O ×16; neighbours 1 Mo at 1.91 Å, 3 Pb at 2.40–2.57 Å
O ×4; neighbours 1 Mo at 1.69 Å, 1 Pb at 2.68 Å
Volume 197.2 Å³ per formula unit, formation energy -397 kcal/mol

### Pr5MoTe7Cl3O23
Space group C2 (No. 5), 156 atoms in the conventional cell
Cell: a = 7.645 Å, b = 18.150 Å, c = 18.152 Å, β = 97.03 °
Pr ×2; neighbours 8 O at 2.34–2.67 Å, 1 Cl at 3.67 Å
Pr ×2; neighbours 8 O at 2.36–2.65 Å
Pr ×4; neighbours 7 O at 2.36–2.54 Å, 2 Cl at 3.01–3.78 Å
Pr ×4; neighbours 7 O at 2.37–2.55 Å, 2 Cl at 3.01–3.75 Å
Pr ×4; neighbours 11 O at 2.39–3.14 Å
Pr ×4; neighbours 11 O at 2.38–3.25 Å
Te ×4; neighbours 3 O at 1.86–1.89 Å
Te ×4; neighbours 3 O at 1.86–1.89 Å
Te ×4; neighbours 4 O at 1.85–2.15 Å
Te ×4; neighbours 4 O at 1.85–2.13 Å
Te ×4; neighbours 3 O at 1.87–1.89 Å
Te ×4; neighbours 3 O at 1.86–1.94 Å
Te ×4; neighbours 3 O at 1.86–1.94 Å
Mo ×4; neighbours 4 O at 1.73–1.84 Å
Cl ×4; neighbours 2 Pr at 3.75–3.78 Å
Cl ×2
Cl ×2; neighbours 2 Pr at 3.01 Å
Cl ×2; neighbours 2 Pr at 3.01 Å
Cl ×2; neighbours 1 Pr at 3.67 Å
O ×4; neighbours 1 Te at 1.89 Å, 3 Pr at 2.42–2.64 Å
O ×4; neighbours 1 Te at 1.89 Å, 3 Pr at 2.42–2.66 Å
O ×4; neighbours 1 Mo at 1.76 Å, 1 Pr at 2.42 Å
O ×4; neighbours 1 Mo at 1.76 Å, 1 Pr at 2.43 Å
O ×4; neighbours 1 Te at 1.86 Å, 2 Pr at 2.36–2.89 Å
O ×4; neighbours 1 Te at 1.86 Å, 2 Pr at 2.37–2.86 Å
O ×4; neighbours 1 Te at 1.87 Å, 2 Pr at 2.41 Å
O ×4; neighbours 1 Mo at 1.84 Å, 2 Pr at 2.48 Å
O ×4; neighbours 2 Te at 1.89–2.09 Å, 1 Pr at 3.14 Å
O ×4; neighbours 2 Te at 1.89–2.10 Å, 1 Pr at 3.25 Å
O ×4; neighbours 1 Te at 1.90 Å, 3 Pr at 2.46–2.63 Å
O ×4; neighbours 1 Te at 1.88 Å, 3 Pr at 2.45–2.64 Å
O ×4; neighbours 1 Mo at 1.73 Å
O ×4; neighbours 1 Te at 1.85 Å, 2 Pr at 2.36–2.55 Å
O ×4; neighbours 1 Te at 1.85 Å, 2 Pr at 2.36–2.59 Å
O ×4; neighbours 2 Te at 1.94–2.15 Å, 2 Pr at 2.65–2.88 Å
O ×4; neighbours 2 Te at 1.94–2.13 Å, 2 Pr at 2.67–2.88 Å
O ×4; neighbours 1 Te at 1.88 Å, 2 Pr at 2.53 Å
O ×4; neighbours 1 Te at 1.88 Å, 2 Pr at 2.55 Å
O ×4; neighbours 1 Te at 1.88 Å, 2 Pr at 2.38 Å
O ×4; neighbours 1 Te at 1.87 Å, 2 Pr at 2.38 Å
O ×4; neighbours 1 Te at 1.86 Å, 2 Pr at 2.34–2.40 Å
O ×4; neighbours 1 Te at 1.86 Å, 2 Pr at 2.37–2.46 Å
Volume 625.0 Å³ per formula unit, formation energy -1978 kcal/mol

### MoSCl7O
Space group P2_1/c (No. 14), 40 atoms in the conventional cell
Cell: a = 9.548 Å, b = 9.124 Å, c = 12.116 Å, β = 113.27 °
Mo ×4; neighbours 1 O at 1.65 Å, 5 Cl at 2.31–2.85 Å
S ×4; neighbours 3 Cl at 1.98–2.00 Å
Cl ×4; neighbours 2 Mo at 2.44–2.85 Å
Cl ×4; neighbours 1 S at 1.98 Å
Cl ×4; neighbours 1 Mo at 2.41 Å
Cl ×4; neighbours 1 S at 1.99 Å
Cl ×4; neighbours 1 Mo at 2.31 Å
Cl ×4; neighbours 1 Mo at 2.35 Å
Cl ×4; neighbours 1 S at 2.00 Å
O ×4; neighbours 1 Mo at 1.65 Å
Volume 242.4 Å³ per formula unit, formation energy -182 kcal/mol

### MoSe2Cl4O
Space group P2_1/c (No. 14), 64 atoms in the conventional cell
Cell: a = 13.860 Å, b = 7.671 Å, c = 15.836 Å, β = 111.78 °
Mo ×4; neighbours 1 O at 1.65 Å, 5 Cl at 2.34–2.96 Å
Mo ×4; neighbours 1 O at 1.65 Å, 5 Cl at 2.31–2.87 Å
Se ×4; neighbours 2 Se at 2.29–2.31 Å
Se ×4; neighbours 2 Se at 2.30 Å
Se ×4; neighbours 2 Se at 2.29–2.30 Å
Se ×4; neighbours 2 Se at 2.30 Å
Cl ×4; neighbours 2 Mo at 2.38–2.96 Å
Cl ×4; neighbours 2 Mo at 2.40–2.87 Å
Cl ×4; neighbours 1 Mo at 2.40 Å
Cl ×4; neighbours 1 Mo at 2.37 Å
Cl ×4; neighbours 1 Mo at 2.34 Å
Cl ×4; neighbours 1 Mo at 2.31 Å
Cl ×4; neighbours 1 Mo at 2.37 Å
Cl ×4; neighbours 1 Mo at 2.36 Å
O ×4; neighbours 1 Mo at 1.65 Å
O ×4; neighbours 1 Mo at 1.65 Å
Volume 195.4 Å³ per formula unit, formation energy -161 kcal/mol

* * *

Crystal structures (±0.03 eV/atom)

MoSe2Cl4O
Space group P2_1/c (No. 14), 128 atoms in the conventional cell
Cell: a = 15.584 Å, b = 7.640 Å, c = 26.984 Å, β = 102.45 °
Mo ×4 at 0.0809 0.1189 0.5631; neighbours 1 O at 1.65 Å, 5 Cl at 2.31–2.92 Å
Mo ×4 at 0.6760 0.7179 0.2787; neighbours 1 O at 1.65 Å, 5 Cl at 2.33–2.92 Å
Mo ×4 at 0.6076 0.0856 0.0528; neighbours 1 O at 1.65 Å, 5 Cl at 2.32–2.85 Å
Mo ×4 at 0.8167 0.2081 0.7424; neighbours 1 O at 1.65 Å, 5 Cl at 2.32–2.93 Å
Se ×4 at 0.4385 0.7823 0.1523; neighbours 2 Se at 2.29 Å
Se ×4 at 0.0413 0.4942 0.3516; neighbours 2 Se at 2.29 Å
Se ×4 at 0.8661 0.5111 0.5700; neighbours 2 Se at 2.29–2.31 Å
Se ×4 at 0.1879 0.2788 0.9112; neighbours 2 Se at 2.29–2.31 Å
Se ×4 at 0.3725 0.4383 0.0835; neighbours 2 Se at 2.30 Å
Se ×4 at 0.5016 0.5197 0.1376; neighbours 2 Se at 2.30 Å
Se ×4 at 0.0973 0.2298 0.3321; neighbours 2 Se at 2.29 Å
Se ×4 at 0.3100 0.7999 0.5986; neighbours 2 Se at 2.29 Å
Cl ×4 at 0.6897 0.5011 0.4924; neighbours 1 Mo at 2.37 Å
Cl ×4 at 0.8069 0.9476 0.4821; neighbours 1 Mo at 2.39 Å
Cl ×4 at 0.4983 0.1548 0.0992; neighbours 1 Mo at 2.38 Å
Cl ×4 at 0.2944 0.4199 0.6407; neighbours 1 Mo at 2.37 Å
Cl ×4 at 0.3306 0.8527 0.2533; neighbours 2 Mo at 2.37–2.92 Å
Cl ×4 at 0.4726 0.1825 0.9680; neighbours 2 Mo at 2.40–2.85 Å
Cl ×4 at 0.6434 0.7307 0.6898; neighbours 1 Mo at 2.37 Å
Cl ×4 at 0.0546 0.8342 0.4122; neighbours 1 Mo at 2.37 Å
Cl ×4 at 0.0334 0.6416 0.7578; neighbours 1 Mo at 2.39 Å
Cl ×4 at 0.3629 0.6206 0.9571; neighbours 1 Mo at 2.32 Å
Cl ×4 at 0.9059 0.9156 0.9500; neighbours 1 Mo at 2.31 Å
Cl ×4 at 0.5281 0.8470 0.7725; neighbours 1 Mo at 2.33 Å
Cl ×4 at 0.1457 0.7666 0.1699; neighbours 1 Mo at 2.32 Å
Cl ×4 at 0.1755 0.1603 0.2272; neighbours 2 Mo at 2.39–2.93 Å
Cl ×4 at 0.0250 0.6669 0.0393; neighbours 2 Mo at 2.39–2.92 Å
Cl ×4 at 0.7822 0.0841 0.6596; neighbours 1 Mo at 2.38 Å
O ×4 at 0.1888 0.9165 0.7741; neighbours 1 Mo at 1.65 Å
O ×4 at 0.8566 0.9090 0.3799; neighbours 1 Mo at 1.65 Å
O ×4 at 0.3172 0.5311 0.3965; neighbours 1 Mo at 1.65 Å
O ×4 at 0.3173 0.4231 0.2016; neighbours 1 Mo at 1.65 Å
Volume 196.1 Å³ per formula unit, formation energy -0.876 eV/atom

---

TbMoClO4
Space group C2/m (No. 12), 28 atoms in the conventional cell
Cell: a = 10.220 Å, b = 7.252 Å, c = 6.825 Å, β = 106.91 °
Tb ×4 at 0.2208 0.0000 0.1086; neighbours 6 O at 2.30–2.56 Å, 2 Cl at 2.70–2.75 Å
Mo ×4 at 0.3629 0.0000 0.7307; neighbours 4 O at 1.74–1.79 Å
Cl ×4 at 0.0093 0.0000 0.7612; neighbours 2 Tb at 2.70–2.75 Å
O ×4 at 0.2949 0.0000 0.4662; neighbours 1 Mo at 1.74 Å, 1 Tb at 2.34 Å
O ×8 at 0.6987 0.1884 0.1520; neighbours 1 Mo at 1.79 Å, 2 Tb at 2.30–2.56 Å
O ×4 at 0.4589 0.0000 0.2040; neighbours 1 Mo at 1.75 Å, 1 Tb at 2.33 Å
Volume 121.0 Å³ per formula unit, formation energy -2.655 eV/atom